Solid-state reactions, energies at 0 K (calculated, from a machine-learned potential)

Sc2Se3 + 2 LuBr3 -> 2 ScBr3 + Lu2Se3
Formation energies (kcal/mol): Sc2Se3 −227.1; LuBr3 −183.6; ScBr3 −169.9; Lu2Se3 −244.4.
ΔE = 2×(−169.9) + 1×(−244.4) − 1×(−227.1) − 2×(−183.6) ≈ 10 ± 9 kcal/mol

2 YBr3 + Gd2Te3 -> Y2Te3 + 2 GdBr3
Formation energies (kcal/mol): YBr3 −199.3; Gd2Te3 −189.0; Y2Te3 −194.0; GdBr3 −193.8.
ΔE = 1×(−194.0) + 2×(−193.8) − 2×(−199.3) − 1×(−189.0) ≈ 6 ± 9 kcal/mol

2 Nd2S3 + 3 HfTe2 -> 2 Nd2Te3 + 3 HfS2
Formation energies (kcal/mol): Nd2S3 −279.2; HfTe2 −68.5; Nd2Te3 −198.7; HfS2 −123.1.
ΔE = 2×(−198.7) + 3×(−123.1) − 2×(−279.2) − 3×(−68.5) ≈ −3 ± 13 kcal/mol

Li3N + NdBr3 -> 3 LiBr + NdN
Formation energies (kcal/mol): Li3N −40.1; NdBr3 −201.2; LiBr −82.4; NdN −72.8.
ΔE = 3×(−82.4) + 1×(−72.8) − 1×(−40.1) − 1×(−201.2) ≈ −79 ± 6 kcal/mol

Be3N2 + 3 CaCl2 -> 3 BeCl2 + Ca3N2
Formation energies (kcal/mol): Be3N2 −143.64; CaCl2 −191.41; BeCl2 −119.70; Ca3N2 −97.22.
ΔE = 3×(−119.70) + 1×(−97.22) − 1×(−143.64) − 3×(−191.41) ≈ 262 ± 11 kcal/mol

3 Na2O + 2 GaCl3 -> 6 NaCl + Ga2O3
Formation energies (kcal/mol): Na2O −98.94; GaCl3 −124.78; NaCl −98.66; Ga2O3 −262.62.
ΔE = 6×(−98.66) + 1×(−262.62) − 3×(−98.94) − 2×(−124.78) ≈ −308 ± 7 kcal/mol

2 La2S3 + Zr3N4 -> 4 LaN + 3 ZrS2
Formation energies (kcal/mol): La2S3 −287.1; Zr3N4 −271.7; LaN −65.1; ZrS2 −120.6.
ΔE = 4×(−65.1) + 3×(−120.6) − 2×(−287.1) − 1×(−271.7) ≈ 224 ± 13 kcal/mol

LiI + RbCl -> LiCl + RbI
Formation energies (kcal/mol): LiI −65.03; RbCl −104.22; LiCl −98.00; RbI −79.70.
ΔE = 1×(−98.00) + 1×(−79.70) − 1×(−65.03) − 1×(−104.22) ≈ −8 ± 0.7 kcal/mol

4 YN + 3 HfBr4 -> 4 YBr3 + Hf3N4
Formation energies (kcal/mol): YN −89; HfBr4 −169; YBr3 −199; Hf3N4 −285.
ΔE = 4×(−199) + 1×(−285) − 4×(−89) − 3×(−169) = −218 ± 18 kcal/mol

3 Cs2O + Al2S3 -> 3 Cs2S + Al2O3
Formation energies (kcal/mol): Cs2O −81.1; Al2S3 −152.5; Cs2S −86.3; Al2O3 −402.7.
ΔE = 3×(−86.3) + 1×(−402.7) − 3×(−81.1) − 1×(−152.5) ≈ −266 ± 7 kcal/mol


Crystal structures (±5 kJ/mol per atom)

ScSi
Space group Cmcm (No. 63), 8 atoms in the conventional cell
Cell: a = 3.971 Å, b = 9.839 Å, c = 3.645 Å
Sc ×4 at 0.0000 0.3609 0.7500; neighbours 7 Si at 2.75–2.94 Å, 10 Sc at 3.29–3.97 Å
Si ×4 at 0.0000 0.0817 0.7500; neighbours 2 Si at 2.43 Å, 7 Sc at 2.75–2.94 Å
Volume 35.6 Å³ per formula unit, formation energy -164 kJ/mol

Sc5Si3
Space group P6_3/mcm (No. 193), 16 atoms in the conventional cell
Cell: a = 7.849 Å, c = 5.793 Å
Sc ×6 at 0.0000 0.7592 0.7500; neighbours 5 Si at 2.71–3.14 Å, 10 Sc at 3.27–3.46 Å
Sc ×4 at 0.3333 0.6667 0.5000; neighbours 6 Si at 2.81 Å, 8 Sc at 2.90–3.37 Å
Si ×6 at 0.3956 0.0000 0.7500; neighbours 9 Sc at 2.71–3.14 Å
Volume 154.6 Å³ per formula unit, formation energy -623 kJ/mol
Same arrangement of atoms: Ti5Si3, Lu5Pb3, Er5Si3, Pr5Sb3

Sc5Si4
Space group Pnma (No. 62), 36 atoms in the conventional cell
Cell: a = 6.868 Å, b = 13.571 Å, c = 7.185 Å
Sc ×4 at 0.1606 0.2500 0.4938; neighbours 6 Si at 2.67–3.02 Å, 8 Sc at 3.12–3.32 Å
Sc ×8 at 0.9886 0.4046 0.1799; neighbours 7 Si at 2.81–3.19 Å, 11 Sc at 3.30–4.19 Å
Sc ×8 at 0.3296 0.3749 0.8237; neighbours 6 Si at 2.66–2.83 Å, 10 Sc at 3.12–3.80 Å
Si ×4 at 0.0310 0.2500 0.8957; neighbours 1 Si at 2.46 Å, 8 Sc at 2.67–3.02 Å
Si ×4 at 0.2851 0.2500 0.1362; neighbours 1 Si at 2.46 Å, 8 Sc at 2.71–2.94 Å
Si ×8 at 0.1628 0.4612 0.5314; neighbours 1 Si at 2.51 Å, 8 Sc at 2.66–3.19 Å
Volume 167.4 Å³ per formula unit, formation energy -700 kJ/mol

Sm2ScSi2
Space group P4/mbm (No. 127), 10 atoms in the conventional cell
Cell: a = 7.255 Å, c = 4.327 Å
Sm ×4 at 0.1765 0.6765 0.5000; neighbours 6 Si at 3.01–3.08 Å, 4 Sc at 3.44 Å, 7 Sm at 3.62–4.33 Å
Sc ×2 at 0.5000 0.5000 0.0000; neighbours 4 Si at 2.89 Å, 8 Sm at 3.44 Å
Si ×4 at 0.6196 0.1196 0.0000; neighbours 1 Si at 2.45 Å, 2 Sc at 2.89 Å, 6 Sm at 3.01–3.08 Å
Volume 113.9 Å³ per formula unit, formation energy -386 kJ/mol
Same arrangement of atoms: Er2CdGe2, MgDy2Ge2, MgLu2Ge2, MgHo2Ge2


Na4ScGSi2PO12 (Cc), G = Ti, Zr and Hf (±3 kJ/mol per atom)

| compound | a (Å) | b (Å) | c (Å) | β (°) | volume per formula unit (Å³) | G–O distance (Å) | formation energy (kJ/mol) |
| --- | --- | --- | --- | --- | --- | --- | --- |
| Na4ScTiSi2PO12 | 15.205 | 8.968 | 8.829 | 124.1 | 249.3 | 1.87 | -5976 |
| Na4ScZrSi2PO12 | 15.421 | 9.122 | 9.031 | 124.6 | 261.5 | 2.02 | -6153 |
| Na4ScHfSi2PO12 | 15.398 | 9.108 | 9.026 | 124.6 | 260.4 | 2.02 | -6184 |


Na3ScXSi2SO12 (Cc), X = Ti, Zr and Hf (±0.7 kcal/mol per atom)

compound        a (Å)   b (Å)  c (Å)  β (°)  volume per formula unit (Å³)  formation energy (kcal/mol)
Na3ScTiSi2SO12  15.120  8.967  9.056  125.6  249.4                         -1279
Na3ScZrSi2SO12  15.594  9.066  9.141  125.7  262.2                         -1315
Na3ScHfSi2SO12  15.586  9.044  9.130  125.8  261.0                         -1322


A5X3 (P6_3/mcm), lattice parameter a in Å (±0.7%)

A \ X	Si	Ge	Sn	Pb
Sc	7.85	7.90	8.36	
Y	8.40	8.45	8.87	8.92
La			9.46	9.50


MgSc4Si4O14 polymorphs (±7 meV/atom)

a) R3m, 210.0 Å³ per formula unit, energy above the lowest 37 meV/atom; a = 6.532 Å, c = 17.052 Å
   Mg: 7 O at 1.95–2.23 Å
   Sc: 8 O at 1.95–2.92 Å
   Si: 6 O at 1.73–1.89 Å
   O: 0 to 2 Si at 1.73–1.89 Å, 2 to 4 Sc at 1.95–2.92 Å, 0 to 1 Mg at 1.95–2.23 Å

b) R3m, 236.4 Å³ per formula unit, energy above the lowest 0 meV/atom; a = 6.333 Å, c = 20.415 Å
   Mg: 6 O at 1.96–2.05 Å, 1 Si at 2.38 Å
   Sc: 6 to 8 O at 2.10–2.43 Å
   Si: 5 to 6 O at 1.65–1.83 Å, 0 to 1 Mg at 2.38 Å
   O: 0 to 2 Si at 1.65–1.83 Å, 0 to 1 Mg at 1.96–2.05 Å, 1 to 4 Sc at 2.10–2.43 Å